Crystal structures (calculated, machine-learned potential, ±0.03 eV per atom)

### LiMnPO4
Space group P2_1/c (No. 14), 84 atoms in the conventional cell
Cell: a = 8.109 Å, b = 7.344 Å, c = 17.103 Å, β = 118.22 °
Li ×4 at 0.0274 0.7351 0.5795; neighbours 4 O at 1.90–2.00 Å
Li ×4 at 0.6676 0.7682 0.2339; neighbours 4 O at 1.88–2.04 Å
Li ×4 at 0.3085 0.7183 0.9110; neighbours 4 O at 1.87–2.03 Å
Mn ×4 at 0.3730 0.9662 0.0784; neighbours 5 O at 2.08–2.32 Å
Mn ×4 at 0.6699 0.9759 0.4092; neighbours 5 O at 2.11–2.26 Å
Mn ×4 at 0.0320 0.0323 0.7692; neighbours 5 O at 2.06–2.33 Å
P ×4 at 0.0290 0.3232 0.5931; neighbours 4 O at 1.53–1.57 Å
P ×4 at 0.6595 0.2100 0.2386; neighbours 4 O at 1.53–1.56 Å
P ×4 at 0.3310 0.3040 0.9336; neighbours 4 O at 1.52–1.55 Å
O ×4 at 0.8596 0.5044 0.4008; neighbours 1 P at 1.53 Å, 1 Li at 1.94 Å, 1 Mn at 2.10 Å
O ×4 at 0.5404 0.6972 0.1108; neighbours 1 P at 1.55 Å, 1 Li at 1.93 Å, 2 Mn at 2.26–2.31 Å
O ×4 at 0.9216 0.8261 0.4546; neighbours 1 P at 1.53 Å, 1 Li at 2.00 Å, 1 Mn at 2.12 Å
O ×4 at 0.2292 0.6492 0.7830; neighbours 1 P at 1.53 Å, 1 Li at 2.03 Å, 1 Mn at 2.06 Å
O ×4 at 0.4296 0.1920 0.0199; neighbours 1 P at 1.54 Å, 1 Li at 1.99 Å, 1 Mn at 2.10 Å
O ×4 at 0.6697 0.0291 0.1929; neighbours 1 P at 1.56 Å, 1 Li at 2.04 Å, 2 Mn at 2.23–2.32 Å
O ×4 at 0.7365 0.1697 0.3373; neighbours 1 P at 1.53 Å, 1 Li at 1.90 Å, 1 Mn at 2.11 Å
O ×4 at 0.0718 0.2709 0.6896; neighbours 1 P at 1.57 Å, 1 Li at 1.91 Å, 2 Mn at 2.33 Å
O ×4 at 0.2999 0.4938 0.9600; neighbours 1 P at 1.52 Å, 1 Li at 1.87 Å, 1 Mn at 2.14 Å
O ×4 at 0.8184 0.3617 0.5443; neighbours 1 P at 1.53 Å, 1 Li at 1.87 Å, 1 Mn at 2.08 Å
O ×4 at 0.1381 0.2277 0.8686; neighbours 1 P at 1.53 Å, 1 Li at 1.93 Å, 1 Mn at 2.07 Å
O ×4 at 0.4560 0.2751 0.1969; neighbours 1 P at 1.53 Å, 1 Li at 1.88 Å, 1 Mn at 2.18 Å
Volume 74.8 Å³ per formula unit, formation energy -17.74 eV per formula unit

### LiMn2P2O8
Space group P-1 (No. 2), 78 atoms in the conventional cell
Cell: a = 8.540 Å, b = 8.905 Å, c = 12.380 Å, α = 105.43 °, β = 99.46 °, γ = 104.05 °
Li ×2 at 0.0315 0.9035 0.8431; neighbours 3 O at 2.04–2.25 Å
Li ×1 at 0.5000 0.5000 0.0000; neighbours 4 O at 2.01–2.34 Å
Li ×2 at 0.4604 0.2600 0.7696; neighbours 5 O at 2.13–2.35 Å
Li ×1 at 0.5000 0.0000 0.5000; neighbours 4 O at 2.12–2.15 Å
Mn ×2 at 0.6198 0.8946 0.9624; neighbours 6 O at 2.09–2.23 Å
Mn ×2 at 0.2557 0.4980 0.7552; neighbours 6 O at 2.13–2.29 Å
Mn ×2 at 0.9334 0.4910 0.8695; neighbours 6 O at 1.87–2.24 Å
Mn ×2 at 0.0587 0.0148 0.6261; neighbours 6 O at 1.91–2.17 Å
Mn ×2 at 0.3873 0.6094 0.5416; neighbours 6 O at 1.88–2.23 Å
Mn ×2 at 0.7169 0.0128 0.7420; neighbours 6 O at 2.09–2.44 Å
P ×2 at 0.1170 0.2341 0.8874; neighbours 4 O at 1.52–1.56 Å
P ×2 at 0.3355 0.8856 0.7511; neighbours 4 O at 1.52–1.56 Å
P ×2 at 0.7135 0.2806 0.9786; neighbours 4 O at 1.52–1.56 Å
P ×2 at 0.6500 0.6196 0.7494; neighbours 4 O at 1.52–1.57 Å
P ×2 at 0.1399 0.7424 0.3949; neighbours 4 O at 1.52–1.57 Å
P ×2 at 0.2864 0.2332 0.5200; neighbours 4 O at 1.53 Å
O ×2 at 0.0357 0.3621 0.9464; neighbours 1 P at 1.56 Å, 2 Mn at 1.94–2.24 Å
O ×2 at 0.3839 0.9301 0.8824; neighbours 1 P at 1.53 Å, 2 Mn at 2.14–2.23 Å
O ×2 at 0.1606 0.6338 0.9007; neighbours 1 P at 1.56 Å, 2 Mn at 1.96–2.27 Å
O ×2 at 0.1558 0.1368 0.9666; neighbours 1 P at 1.52 Å, 1 Mn at 2.09 Å, 1 Li at 2.12 Å
O ×2 at 0.1595 0.9052 0.7179; neighbours 1 P at 1.56 Å, 1 Mn at 1.91 Å, 1 Li at 2.04 Å
O ×2 at 0.5434 0.2875 0.9975; neighbours 1 P at 1.52 Å, 1 Li at 2.01 Å, 1 Mn at 2.09 Å
O ×2 at 0.2686 0.3231 0.8535; neighbours 1 P at 1.53 Å, 2 Li at 2.19–2.34 Å, 1 Mn at 2.23 Å
O ×2 at 0.4592 0.9954 0.7080; neighbours 1 P at 1.52 Å, 1 Mn at 2.13 Å, 1 Li at 2.27 Å
O ×2 at 0.9905 0.3811 0.7123; neighbours 1 P at 1.53 Å, 2 Mn at 2.12–2.16 Å
O ×2 at 0.6717 0.8029 0.7976; neighbours 1 P at 1.53 Å, 2 Mn at 2.13–2.15 Å
O ×2 at 0.3257 0.7051 0.6993; neighbours 1 P at 1.54 Å, 2 Mn at 2.12 Å
O ×2 at 0.5199 0.5145 0.7911; neighbours 1 P at 1.52 Å, 1 Li at 2.13 Å, 1 Mn at 2.19 Å
O ×2 at 0.7327 0.3701 0.8869; neighbours 1 P at 1.56 Å, 1 Mn at 1.87 Å, 1 Li at 2.35 Å
O ×2 at 0.0471 0.8613 0.4543; neighbours 1 P at 1.57 Å, 2 Mn at 1.95–2.17 Å
O ×2 at 0.7309 0.1126 0.9259; neighbours 1 P at 1.52 Å, 2 Mn at 2.14–2.18 Å
O ×2 at 0.8241 0.6013 0.7830; neighbours 1 P at 1.54 Å, 1 Mn at 1.91 Å
O ×2 at 0.1963 0.6549 0.4770; neighbours 1 P at 1.52 Å, 1 Mn at 1.88 Å
O ×2 at 0.2684 0.4044 0.5667; neighbours 1 P at 1.54 Å, 2 Mn at 1.99–2.29 Å
O ×2 at 0.8358 0.8646 0.5977; neighbours 1 P at 1.53 Å, 2 Mn at 1.96–2.44 Å
O ×2 at 0.5898 0.5713 0.6147; neighbours 1 P at 1.57 Å, 2 Mn at 1.96–2.23 Å
O ×2 at 0.2645 0.1542 0.6161; neighbours 1 P at 1.55 Å, 1 Mn at 1.93 Å, 1 Li at 2.13 Å
O ×2 at 0.5395 0.7704 0.4985; neighbours 1 P at 1.55 Å, 1 Mn at 1.94 Å, 1 Li at 2.15 Å
O ×2 at 0.2884 0.8437 0.3666; neighbours 1 P at 1.52 Å, 1 Mn at 2.09 Å, 1 Li at 2.12 Å
O ×2 at 0.0152 0.8923 0.2195; neighbours 1 P at 1.55 Å, 2 Mn at 2.13–2.16 Å, 1 Li at 2.25 Å
Volume 142.3 Å³ per formula unit, formation energy -31.98 eV per formula unit

### LiMnP4O12
Space group P1 (No. 1), 18 atoms in the conventional cell
Cell: a = 5.116 Å, b = 6.832 Å, c = 7.180 Å, α = 96.54 °, β = 103.37 °, γ = 109.04 °
Li ×1 at 0.6259 0.0117 0.6059; neighbours 4 O at 1.81–2.15 Å
Mn ×1 at 0.9950 0.9885 0.0003; neighbours 6 O at 1.88–2.20 Å
P ×1 at 0.3289 0.6976 0.8594; neighbours 4 O at 1.47–1.59 Å
P ×1 at 0.6544 0.2786 0.1361; neighbours 4 O at 1.47–1.59 Å
P ×1 at 0.6702 0.7036 0.2499; neighbours 4 O at 1.45–1.61 Å
P ×1 at 0.3203 0.2739 0.7442; neighbours 4 O at 1.46–1.59 Å
O ×1 at 0.3789 0.1685 0.5790; neighbours 1 P at 1.46 Å, 1 Li at 1.90 Å
O ×1 at 0.6825 0.4800 0.2827; neighbours 2 P at 1.58 Å
O ×1 at 0.6283 0.8089 0.4220; neighbours 1 P at 1.45 Å, 1 Li at 1.81 Å
O ×1 at 0.0537 0.1595 0.8046; neighbours 1 P at 1.52 Å, 1 Mn at 1.94 Å, 1 Li at 2.15 Å
O ×1 at 0.3871 0.6362 0.0666; neighbours 2 P at 1.58–1.61 Å
O ×1 at 0.9250 0.2373 0.1765; neighbours 1 P at 1.47 Å, 1 Mn at 2.18 Å
O ×1 at 0.5959 0.3460 0.9304; neighbours 2 P at 1.59 Å
O ×1 at 0.5941 0.8757 0.8498; neighbours 1 P at 1.52 Å, 1 Mn at 1.93 Å, 1 Li at 2.09 Å
O ×1 at 0.0602 0.7405 0.8141; neighbours 1 P at 1.47 Å, 1 Mn at 2.20 Å
O ×1 at 0.2986 0.4947 0.7118; neighbours 2 P at 1.59 Å
O ×1 at 0.3912 0.0983 0.1378; neighbours 1 P at 1.50 Å, 1 Mn at 1.89 Å
O ×1 at 0.9248 0.8088 0.1781; neighbours 1 P at 1.50 Å, 1 Mn at 1.88 Å
Volume 225.9 Å³ per formula unit, formation energy -43.33 eV per formula unit

### Li3Mn4P8O28
Space group P1 (No. 1), 86 atoms in the conventional cell
Cell: a = 9.346 Å, b = 9.445 Å, c = 11.049 Å, α = 83.15 °, β = 89.17 °, γ = 89.96 °
Li: neighbours 4 to 5 O at 1.79–2.22 Å
Mn: neighbours 5 to 6 O at 1.83–2.55 Å
P: neighbours 4 O at 1.46–1.60 Å
O: neighbours 1 to 2 P at 1.46–1.60 Å, 0 to 2 Li at 1.79–2.22 Å, 0 to 2 Mn at 1.83–2.55 Å
Volume 484.1 Å³ per formula unit, formation energy -100.08 eV per formula unit

### Li3MnPO5
Space group Pna2_1 (No. 33), 40 atoms in the conventional cell
Cell: a = 5.401 Å, b = 15.729 Å, c = 4.912 Å
Li ×4 at 0.1586 0.0918 0.0071; neighbours 4 O at 1.82–2.03 Å
Li ×4 at 0.1705 0.5043 0.0059; neighbours 4 O at 1.95–1.99 Å
Li ×4 at 0.8176 0.3068 0.4876; neighbours 4 O at 1.87–2.13 Å
Mn ×4 at 0.6642 0.2027 0.0127; neighbours 4 O at 1.94–2.14 Å
P ×4 at 0.6707 0.5970 0.9992; neighbours 4 O at 1.53–1.56 Å
O ×4 at 0.8166 0.3112 0.1064; neighbours 2 Li at 1.82–1.87 Å, 2 Mn at 1.94 Å
O ×4 at 0.8173 0.5208 0.1112; neighbours 1 P at 1.54 Å, 3 Li at 1.98–2.03 Å
O ×4 at 0.9038 0.9032 0.1054; neighbours 1 P at 1.53 Å, 3 Li at 1.99–2.02 Å
O ×4 at 0.8012 0.6812 0.0836; neighbours 1 P at 1.56 Å, 2 Li at 2.12 Å, 1 Mn at 2.14 Å
O ×4 at 0.8286 0.0921 0.1846; neighbours 1 P at 1.55 Å, 2 Li at 1.95–1.98 Å, 1 Mn at 2.13 Å
Volume 104.3 Å³ per formula unit, formation energy -24.99 eV per formula unit

### LiMnP2O7
Space group Pc (No. 7), 88 atoms in the conventional cell
Cell: a = 10.852 Å, b = 9.630 Å, c = 9.565 Å, β = 102.14 °
Li ×2 at 0.9544 0.3691 0.8598; neighbours 5 O at 1.81–2.45 Å
Li ×2 at 0.0334 0.1580 0.5985; neighbours 4 O at 1.82–2.15 Å
Li ×2 at 0.5507 0.8694 0.6788; neighbours 4 O at 1.80–2.04 Å
Li ×2 at 0.4617 0.5504 0.5912; neighbours 5 O at 1.80–2.18 Å
Mn ×2 at 0.3258 0.8211 0.7864; neighbours 6 O at 1.87–2.30 Å
Mn ×2 at 0.1630 0.5197 0.7285; neighbours 6 O at 1.86–2.38 Å
Mn ×2 at 0.8401 0.0287 0.7921; neighbours 6 O at 1.88–2.44 Å
Mn ×2 at 0.6601 0.3228 0.6912; neighbours 6 O at 1.87–2.55 Å
P ×2 at 0.2464 0.2894 0.9690; neighbours 4 O at 1.47–1.59 Å
P ×2 at 0.1260 0.0246 0.8875; neighbours 4 O at 1.47–1.58 Å
P ×2 at 0.7559 0.8282 0.9456; neighbours 4 O at 1.49–1.57 Å
P ×2 at 0.5730 0.6083 0.8574; neighbours 4 O at 1.50–1.59 Å
P ×2 at 0.4210 0.1229 0.6165; neighbours 4 O at 1.50–1.60 Å
P ×2 at 0.2424 0.3504 0.5579; neighbours 4 O at 1.52–1.57 Å
P ×2 at 0.8757 0.5360 0.6185; neighbours 4 O at 1.47–1.58 Å
P ×2 at 0.7608 0.8120 0.5435; neighbours 4 O at 1.47–1.60 Å
O ×2 at 0.3722 0.3378 0.9563; neighbours 1 P at 1.47 Å, 1 Li at 1.80 Å
O ×2 at 0.4298 0.8792 0.9600; neighbours 1 P at 1.52 Å, 1 Mn at 1.89 Å
O ×2 at 0.2522 0.6401 0.9023; neighbours 1 P at 1.52 Å, 2 Mn at 2.09–2.30 Å
O ×2 at 0.1366 0.3772 0.8901; neighbours 1 P at 1.52 Å, 1 Li at 1.94 Å, 1 Mn at 2.13 Å
O ×2 at 0.2313 0.1402 0.8971; neighbours 2 P at 1.58 Å
O ×2 at 0.1767 0.9072 0.8098; neighbours 1 P at 1.52 Å, 1 Mn at 1.87 Å
O ×2 at 0.0068 0.0928 0.7893; neighbours 1 P at 1.57 Å, 1 Mn at 1.92 Å, 1 Li at 2.01 Å
O ×2 at 0.8913 0.4890 0.9721; neighbours 1 P at 1.47 Å, 1 Li at 1.81 Å
O ×2 at 0.7047 0.6859 0.8759; neighbours 2 P at 1.57–1.59 Å
O ×2 at 0.8928 0.8427 0.9483; neighbours 1 P at 1.49 Å, 1 Li at 1.86 Å, 1 Mn at 2.33 Å
O ×2 at 0.8045 0.1967 0.8975; neighbours 1 P at 1.57 Å, 2 Mn at 1.99–2.55 Å, 1 Li at 2.40 Å
O ×2 at 0.5886 0.4773 0.7773; neighbours 1 P at 1.50 Å, 1 Mn at 1.94 Å, 1 Li at 2.13 Å
O ×2 at 0.6916 0.9405 0.8393; neighbours 1 P at 1.55 Å, 1 Mn at 1.96 Å, 1 Li at 2.04 Å
O ×2 at 0.4764 0.7028 0.7621; neighbours 1 P at 1.54 Å, 2 Li at 2.03–2.18 Å, 1 Mn at 2.04 Å
O ×2 at 0.5269 0.2053 0.7092; neighbours 1 P at 1.52 Å, 1 Mn at 1.87 Å
O ×2 at 0.3125 0.4636 0.6567; neighbours 1 P at 1.54 Å, 1 Mn at 1.97 Å, 1 Li at 2.03 Å
O ×2 at 0.4065 0.9812 0.6753; neighbours 1 P at 1.50 Å, 1 Li at 1.89 Å, 1 Mn at 2.16 Å
O ×2 at 0.2257 0.7259 0.6252; neighbours 1 P at 1.56 Å, 2 Mn at 1.92–2.38 Å
O ×2 at 0.2935 0.2059 0.6191; neighbours 2 P at 1.57–1.60 Å
O ×2 at 0.1108 0.3631 0.5907; neighbours 1 P at 1.53 Å, 1 Mn at 2.00 Å, 1 Li at 2.15 Å
O ×2 at 0.1047 0.0087 0.5302; neighbours 1 P at 1.47 Å, 1 Li at 1.82 Å
O ×2 at 0.9984 0.5738 0.7262; neighbours 1 P at 1.55 Å, 1 Mn at 1.86 Å, 1 Li at 2.45 Å
O ×2 at 0.8156 0.4153 0.6867; neighbours 1 P at 1.54 Å, 1 Mn at 1.92 Å, 1 Li at 2.04 Å
O ×2 at 0.7828 0.6629 0.6179; neighbours 2 P at 1.58 Å
O ×2 at 0.7227 0.1675 0.5943; neighbours 1 P at 1.54 Å, 2 Mn at 1.95–2.44 Å
O ×2 at 0.8527 0.9103 0.6390; neighbours 1 P at 1.53 Å, 1 Mn at 1.88 Å
O ×2 at 0.5502 0.4129 0.5051; neighbours 1 P at 1.50 Å, 1 Li at 1.92 Å, 1 Mn at 2.11 Å
O ×2 at 0.6261 0.8417 0.5307; neighbours 1 P at 1.47 Å, 1 Li at 1.80 Å
Volume 122.2 Å³ per formula unit, formation energy -26.33 eV per formula unit